## Relaxed crystal structures (computed, from a machine-learned potential, ±0.05 eV per atom)

### BaMg2N2
Space group P-3m1 (No. 164), 5 atoms in the conventional cell
Cell: a = 3.677 Å, c = 6.667 Å
Ba ×1 at 0.0000 0.0000 0.5000; neighbours 6 N at 2.88 Å
Mg ×2 at 0.6667 0.3333 0.1227; neighbours 4 N at 2.20 Å
N ×2 at 0.6667 0.3333 0.7926; neighbours 4 Mg at 2.20 Å, 3 Ba at 2.88 Å
Volume 78.1 Å³ per formula unit, formation energy -3.67 eV per formula unit

---

### Rb2NaInI6
Space group Fm-3m (No. 225), 40 atoms in the conventional cell
Cell: a = 11.831 Å
Rb ×8 at 0.2500 0.7500 0.7500; neighbours 12 I at 4.18 Å
Na ×4 at 0.0000 0.0000 0.0000; neighbours 6 I at 3.05 Å
In ×4 at 0.0000 0.0000 0.5000; neighbours 6 I at 2.87 Å
I ×24 at 0.2425 0.5000 0.0000; neighbours 1 In at 2.87 Å, 1 Na at 3.05 Å, 4 Rb at 4.18 Å
Volume 414.0 Å³ per formula unit, formation energy -11.79 eV per formula unit